# Crystal structures of MgAg2Zn (computed, from a machine-learned potential, ±3 kJ/mol)

A) P4/mmm, 66.0 Å³ per formula unit, relative energy 4.9 kJ/mol; a = 3.227 Å, c = 6.339 Å
   Mg (0.000, 0.000, 0.000): 8 Ag at 2.82 Å, 2 Zn at 3.17 Å, 4 Mg at 3.23 Å
   Zn (0.000, 0.000, 0.500): 8 Ag at 2.74 Å, 2 Mg at 3.17 Å
   Ag (0.500, 0.500, 0.738): 4 Zn at 2.74 Å, 4 Mg at 2.82 Å, 6 Ag at 3.02–3.32 Å
B) Fm-3m, 65.6 Å³ per formula unit, relative energy 0.0 kJ/mol; a = 6.401 Å
   Mg (0.000, 0.500, 0.500): 8 Ag at 2.77 Å, 6 Zn at 3.20 Å
   Zn (0.000, 0.000, 0.500): 8 Ag at 2.77 Å, 6 Mg at 3.20 Å
   Ag (0.250, 0.250, 0.250): 4 Mg at 2.77 Å, 4 Zn at 2.77 Å, 6 Ag at 3.20 Å

---

# Crystal structures of MgAg3 (±7 meV/atom)

A) R-3m, 69.5 Å³ per formula unit, relative energy 113 meV/atom; a = 2.955 Å, c = 27.566 Å
   Mg (0.333, 0.667, 0.667): 6 Ag at 2.84 Å, 6 Mg at 2.95 Å
   Ag (0.667, 0.333, 0.584): 3 Mg at 2.84 Å, 9 Ag at 2.88–2.95 Å
   Ag (0.000, 0.000, 0.500): 12 Ag at 2.88–2.95 Å
B) I4/mmm, 68.2 Å³ per formula unit, relative energy 0 meV/atom; a = 4.083 Å, c = 8.181 Å
   Mg (0.000, 0.000, 0.000): 12 Ag at 2.89 Å
   Ag (0.000, 0.000, 0.500): 4 Mg at 2.89 Å, 8 Ag at 2.89 Å
   Ag (0.500, 0.000, 0.750): 8 Ag at 2.89 Å, 4 Mg at 2.89 Å
C) P6_3/mmc, 68.3 Å³ per formula unit, relative energy 4 meV/atom; a = 5.774 Å, c = 4.729 Å
   Mg (0.667, 0.333, 0.250): 12 Ag at 2.89 Å
   Ag (0.167, 0.333, 0.250): 8 Ag at 2.89 Å, 4 Mg at 2.89 Å
D) Pm-3m, 68.3 Å³ per formula unit, relative energy 7 meV/atom; a = 4.087 Å
   Mg (0.000, 0.000, 0.000): 12 Ag at 2.89 Å
   Ag (0.500, 0.500, 0.000): 8 Ag at 2.89 Å, 4 Mg at 2.89 Å

---

# Crystal structures of MgAl (±0.3 kcal/mol)

1) P-6m2, 38.5 Å³ per formula unit, energy above the lowest 2.4 kcal/mol
   Mg: 6 Al at 2.98 Å, 6 Mg at 3.03 Å
   Al: 6 Mg at 2.98 Å
2) Fm-3m, 47.0 Å³ per formula unit, energy above the lowest 21.3 kcal/mol
   Mg: 6 Al at 2.86 Å
   Al: 6 Mg at 2.86 Å
3) P-3m1, 47.1 Å³ per formula unit, energy above the lowest 10.0 kcal/mol
   Mg: 5 Al at 2.67–2.95 Å, 3 Mg at 2.95 Å
   Al: 5 Mg at 2.67–2.95 Å, 3 Al at 2.82 Å
4) P4/mmm, 38.1 Å³ per formula unit, energy above the lowest 0.0 kcal/mol
   Mg: 4 Mg at 2.99 Å, 8 Al at 3.00 Å
   Al: 4 Al at 2.99 Å, 8 Mg at 3.00 Å
5) R-3m, 38.6 Å³ per formula unit, energy above the lowest 1.7 kcal/mol
   Mg: 6 Al at 2.98 Å, 6 Mg at 3.05 Å
   Al: 6 Mg at 2.98 Å
6) Pm-3m, 38.5 Å³ per formula unit, energy above the lowest 3.2 kcal/mol
   Mg: 8 Al at 2.92 Å, 6 Mg at 3.38 Å
   Al: 8 Mg at 2.92 Å